# Crystal structures (calculated, machine-learned potential, ±0.7 kcal/mol per atom)

Ba3SiO
Space group Pm-3m (No. 221), 5 atoms in the conventional cell
Cell: a = 5.321 Å
Ba ×3 at 0.5000 0.0000 0.0000; neighbours 2 O at 2.66 Å, 4 Si at 3.76 Å
Si ×1 at 0.5000 0.5000 0.5000; neighbours 12 Ba at 3.76 Å
O ×1 at 0.0000 0.0000 0.0000; neighbours 6 Ba at 2.66 Å
Volume 150.7 Å³ per formula unit, formation energy -158 kcal/mol

Ba3SiO5
Space group I4/mcm (No. 140), 36 atoms in the conventional cell
Cell: a = 7.247 Å, c = 11.207 Å
Ba ×8 at 0.3186 0.8186 0.5000; neighbours 8 O at 2.66–2.91 Å
Ba ×4 at 0.5000 0.5000 0.2500; neighbours 10 O at 2.80–3.02 Å
Si ×4 at 0.5000 0.0000 0.2500; neighbours 4 O at 1.64 Å
O ×16 at 0.8722 0.3722 0.3377; neighbours 1 Si at 1.64 Å, 5 Ba at 2.67–3.02 Å
O ×4 at 0.0000 0.0000 0.0000; neighbours 6 Ba at 2.66–2.80 Å
Volume 147.1 Å³ per formula unit, formation energy -681 kcal/mol

BaSi2O5
Space group C2/c (No. 15), 96 atoms in the conventional cell
Cell: a = 23.097 Å, b = 4.623 Å, c = 13.584 Å, β = 97.59 °
Ba ×8 at 0.6639 0.9553 0.4365; neighbours 9 O at 2.69–3.14 Å
Ba ×4 at 0.0000 0.0000 0.0000; neighbours 10 O at 2.73–3.57 Å
Si ×8 at 0.7370 0.8740 0.1792; neighbours 4 O at 1.58–1.64 Å
Si ×8 at 0.6021 0.9100 0.1502; neighbours 4 O at 1.57–1.63 Å
Si ×8 at 0.5664 0.3911 0.2713; neighbours 4 O at 1.57–1.64 Å
O ×8 at 0.7365 0.0622 0.2808; neighbours 2 Si at 1.63 Å, 1 Ba at 2.91 Å
O ×8 at 0.7702 0.9922 0.0934; neighbours 1 Si at 1.58 Å, 3 Ba at 2.69–3.04 Å
O ×8 at 0.6686 0.8179 0.1348; neighbours 2 Si at 1.63 Å, 1 Ba at 2.88 Å
O ×8 at 0.5703 0.0328 0.0493; neighbours 1 Si at 1.57 Å, 3 Ba at 2.73–2.98 Å
O ×8 at 0.5687 0.6202 0.1804; neighbours 2 Si at 1.63 Å, 1 Ba at 2.79 Å
O ×4 at 0.5000 0.7353 0.7500; neighbours 2 Si at 1.63 Å, 2 Ba at 3.57 Å
O ×8 at 0.5865 0.4951 0.8795; neighbours 1 Si at 1.57 Å, 3 Ba at 2.75–3.14 Å
O ×8 at 0.6082 0.8807 0.7478; neighbours 2 Si at 1.63 Å, 1 Ba at 2.82 Å
Volume 119.8 Å³ per formula unit, formation energy -612 kcal/mol

BaSiO3
Space group P2_1/c (No. 14), 40 atoms in the conventional cell
Cell: a = 7.778 Å, b = 6.263 Å, c = 14.130 Å, β = 118.32 °
Ba ×4 at 0.7116 0.9011 0.1246; neighbours 8 O at 2.61–3.15 Å
Ba ×4 at 0.2431 0.5955 0.6661; neighbours 10 O at 2.61–3.58 Å
Si ×4 at 0.0474 0.8521 0.3876; neighbours 4 O at 1.59–1.69 Å
Si ×4 at 0.3303 0.0878 0.5906; neighbours 4 O at 1.60–1.69 Å
O ×4 at 0.1887 0.0910 0.6515; neighbours 2 Si at 1.69 Å, 3 Ba at 2.88–3.18 Å
O ×4 at 0.1019 0.6361 0.4548; neighbours 1 Si at 1.59 Å, 3 Ba at 2.66–2.81 Å
O ×4 at 0.9347 0.3337 0.2199; neighbours 1 Si at 1.59 Å, 3 Ba at 2.61–3.15 Å
O ×4 at 0.8278 0.5586 0.0390; neighbours 2 Si at 1.65 Å, 2 Ba at 2.81–3.58 Å
O ×4 at 0.5254 0.3906 0.8568; neighbours 1 Si at 1.60 Å, 3 Ba at 2.69–2.85 Å
O ×4 at 0.5665 0.8143 0.8983; neighbours 1 Si at 1.60 Å, 4 Ba at 2.70–3.34 Å
Volume 75.7 Å³ per formula unit, formation energy -387 kcal/mol

Ba21Si2O5
Space group Fd-3m (No. 227), 224 atoms in the conventional cell, origin choice 2
Cell: a = 21.047 Å
Ba ×8 at 0.3750 0.8750 0.8750; neighbours 16 Ba at 4.56–4.88 Å
Ba ×96 at 0.2994 0.7994 0.6691; neighbours 1 O at 2.68 Å, 1 Si at 3.85 Å, 11 Ba at 3.88–4.88 Å
Ba ×16 at 0.2500 0.2500 0.5000; neighbours 14 Ba at 4.56–4.67 Å
Ba ×48 at 0.3750 0.8750 0.5002; neighbours 3 O at 2.63–2.79 Å, 2 Si at 3.72 Å, 10 Ba at 3.73–4.21 Å
Si ×16 at 0.2500 0.0000 0.2500; neighbours 12 Ba at 3.72–3.85 Å
O ×32 at 0.2154 0.7154 0.7154; neighbours 6 Ba at 2.68–2.79 Å
O ×8 at 0.8750 0.8750 0.8750; neighbours 6 Ba at 2.63 Å
Volume 1165.4 Å³ per formula unit, formation energy -656 kcal/mol

BaSiO3
Space group P6_3/mmc (No. 194), 30 atoms in the conventional cell
Cell: a = 5.414 Å, c = 13.043 Å
Ba ×4 at 0.6667 0.3333 0.9042; neighbours 12 O at 2.69–2.77 Å
Ba ×2 at 0.0000 0.0000 0.2500; neighbours 12 O at 2.71 Å
Si ×4 at 0.6667 0.3333 0.1556; neighbours 6 O at 1.82–1.85 Å, 1 Si at 2.46 Å
Si ×2 at 0.0000 0.0000 0.0000; neighbours 6 O at 1.88 Å
O ×12 at 0.1666 0.3332 0.9201; neighbours 2 Si at 1.85–1.88 Å, 4 Ba at 2.71–2.77 Å
O ×6 at 0.0486 0.5243 0.7500; neighbours 2 Si at 1.82 Å, 4 Ba at 2.69–2.72 Å
Volume 55.2 Å³ per formula unit, formation energy -350 kcal/mol

Ba5Si4O14
Space group P4/mnc (No. 128), 46 atoms in the conventional cell
Cell: a = 7.676 Å, c = 11.726 Å
Ba ×8 at 0.3420 0.8420 0.2500; neighbours 10 O at 2.63–3.11 Å
Ba ×2 at 0.0000 0.0000 0.5000; neighbours 10 O at 2.97–3.02 Å
Si ×8 at 0.2738 0.1204 0.0000; neighbours 4 O at 1.60–1.66 Å
O ×16 at 0.3224 0.1246 0.3866; neighbours 1 Si at 1.60 Å, 4 Ba at 2.63–3.04 Å
O ×8 at 0.2716 0.4129 0.5000; neighbours 2 Si at 1.63–1.66 Å, 2 Ba at 3.11 Å
O ×4 at 0.0000 0.0000 0.2421; neighbours 5 Ba at 2.89–3.02 Å
Volume 345.5 Å³ per formula unit, formation energy -1654 kcal/mol

Ba4TiSn3Si12O36
Space group P312 (No. 149), 56 atoms in the conventional cell
Cell: a = 6.688 Å, c = 19.636 Å
Ba ×2 at 0.3333 0.6667 0.7482; neighbours 12 O at 2.74–3.49 Å
Ba ×1 at 0.3333 0.6667 0.0000; neighbours 12 O at 2.74–3.48 Å
Ba ×1 at 0.3333 0.6667 0.5000; neighbours 12 O at 2.77–3.41 Å
Ti ×1 at 0.6667 0.3333 0.5000; neighbours 6 O at 1.94 Å
Si ×6 at 0.2841 0.0637 0.1257; neighbours 4 O at 1.60–1.64 Å
Si ×6 at 0.2861 0.0680 0.6225; neighbours 4 O at 1.60–1.64 Å
Sn ×2 at 0.6667 0.3333 0.2511; neighbours 6 O at 2.02 Å
Sn ×1 at 0.6667 0.3333 0.0000; neighbours 6 O at 2.02 Å
O ×6 at 0.4223 0.0753 0.1938; neighbours 1 Si at 1.60 Å, 1 Sn at 2.02 Å, 1 Ba at 2.74 Å
O ×6 at 0.4188 0.0778 0.6916; neighbours 1 Si at 1.61 Å, 1 Sn at 2.02 Å, 1 Ba at 2.75 Å
O ×6 at 0.4216 0.0760 0.0574; neighbours 1 Si at 1.60 Å, 1 Sn at 2.02 Å, 1 Ba at 2.74 Å
O ×6 at 0.4328 0.0874 0.5557; neighbours 1 Si at 1.60 Å, 1 Ti at 1.94 Å, 1 Ba at 2.77 Å
O ×6 at 0.1953 0.2508 0.1258; neighbours 2 Si at 1.63 Å, 2 Ba at 3.48 Å
O ×6 at 0.1929 0.2520 0.6212; neighbours 2 Si at 1.63 Å, 2 Ba at 3.41–3.49 Å
Volume 760.6 Å³ per formula unit, formation energy -4007 kcal/mol